# Relaxed crystal structure (computed, from a machine-learned potential, ±3 kJ/mol per atom)

Ag2S
Space group P-42_1m (No. 113), 6 atoms in the conventional cell
Cell: a = 5.796 Å, c = 3.870 Å
Ag ×4 at 0.7509 0.7491 0.5027; neighbours 2 S at 2.43 Å
S ×2 at 0.0000 0.5000 0.1635; neighbours 4 Ag at 2.43 Å
Volume 65.0 Å³ per formula unit, formation energy -22 kJ/mol